## Relaxed crystal structures (calculated, machine-learned potential, ±0.05 eV per atom)

Ni21Sn2P6
Space group Fm-3m (No. 225), 116 atoms in the conventional cell
Cell: a = 11.045 Å
Ni ×48; neighbours 2 P at 2.16 Å, 10 Ni at 2.37–2.72 Å, 2 Sn at 3.01 Å
Ni ×32; neighbours 3 P at 2.26 Å, 1 Sn at 2.55 Å, 9 Ni at 2.58–2.72 Å
Ni ×4; neighbours 12 Ni at 2.72 Å
Sn ×8; neighbours 16 Ni at 2.55–3.01 Å
P ×24; neighbours 8 Ni at 2.16–2.26 Å
Volume 336.9 Å³ per formula unit, formation energy -13.15 eV per formula unit

---

Ni2SnP
Space group Pnma (No. 62), 16 atoms in the conventional cell
Cell: a = 12.888 Å, b = 3.562 Å, c = 5.039 Å
Ni ×4; neighbours 3 P at 2.28 Å, 2 Ni at 2.50–2.62 Å, 3 Sn at 2.54–2.58 Å
Ni ×4; neighbours 3 P at 2.20–2.31 Å, 4 Ni at 2.50–2.73 Å, 3 Sn at 2.66–3.08 Å
Sn ×4; neighbours 6 Ni at 2.54–3.08 Å, 4 Sn at 3.29 Å
P ×4; neighbours 6 Ni at 2.20–2.31 Å
Volume 57.8 Å³ per formula unit, formation energy -1.73 eV per formula unit

---

Ni13Sn8P3
Space group P-1 (No. 2), 96 atoms in the conventional cell
Cell: a = 6.365 Å, b = 11.292 Å, c = 19.976 Å, α = 94.90 °, β = 93.59 °, γ = 90.83 °
Ni ×2; neighbours 1 P at 2.22 Å, 3 Ni at 2.54–2.71 Å, 5 Sn at 2.56–2.66 Å
Ni ×2; neighbours 2 P at 2.21–2.26 Å, 4 Ni at 2.51–2.88 Å, 4 Sn at 2.55–2.95 Å
Ni ×2; neighbours 3 P at 2.20–2.37 Å, 6 Ni at 2.56–2.89 Å, 2 Sn at 2.75 Å
Ni ×2; neighbours 1 P at 2.22 Å, 3 Ni at 2.54–2.71 Å, 5 Sn at 2.56–2.66 Å
Ni ×2; neighbours 2 P at 2.21–2.26 Å, 4 Ni at 2.52–2.90 Å, 4 Sn at 2.55–2.96 Å
Ni ×2; neighbours 3 P at 2.20–2.37 Å, 6 Ni at 2.56–2.90 Å, 2 Sn at 2.75–2.77 Å
Ni ×2; neighbours 2 P at 2.21–2.23 Å, 7 Ni at 2.56–2.91 Å, 3 Sn at 2.61–2.67 Å
Ni ×2; neighbours 6 Sn at 2.51–2.62 Å, 2 Ni at 2.55–2.57 Å
Ni ×2; neighbours 1 P at 2.22 Å, 3 Ni at 2.54–2.59 Å, 5 Sn at 2.58–2.66 Å
Ni ×2; neighbours 3 P at 2.20–2.37 Å, 6 Ni at 2.58–2.88 Å, 2 Sn at 2.72–2.77 Å
Ni ×2; neighbours 1 P at 2.27 Å, 3 Ni at 2.51–2.64 Å, 5 Sn at 2.60–2.66 Å
Ni ×2; neighbours 1 P at 2.27 Å, 3 Ni at 2.51–2.63 Å, 5 Sn at 2.59–2.65 Å
Ni ×2; neighbours 2 P at 2.20–2.23 Å, 7 Ni at 2.56–2.91 Å, 3 Sn at 2.62–2.67 Å
Ni ×2; neighbours 1 P at 2.27 Å, 3 Ni at 2.52–2.67 Å, 5 Sn at 2.58–2.67 Å
Ni ×2; neighbours 6 Sn at 2.54–2.62 Å, 2 Ni at 2.56 Å
Ni ×2; neighbours 2 P at 2.21–2.26 Å, 4 Ni at 2.51–2.89 Å, 4 Sn at 2.54–2.95 Å
Ni ×2; neighbours 1 P at 2.27 Å, 3 Ni at 2.51–2.63 Å, 5 Sn at 2.59–2.65 Å
Ni ×2; neighbours 2 P at 2.21–2.27 Å, 4 Ni at 2.51–2.90 Å, 4 Sn at 2.55–2.95 Å
Ni ×1; neighbours 2 P at 2.22 Å, 4 Sn at 2.60–2.64 Å, 4 Ni at 2.65–2.70 Å
Ni ×2; neighbours 2 P at 2.20–2.24 Å, 7 Ni at 2.58–2.92 Å, 3 Sn at 2.59–2.67 Å
Ni ×2; neighbours 1 P at 2.18 Å, 5 Sn at 2.54–2.72 Å, 3 Ni at 2.57–2.60 Å
Ni ×2; neighbours 2 P at 2.21 Å, 5 Ni at 2.59–2.96 Å, 4 Sn at 2.64–2.85 Å
Ni ×2; neighbours 2 P at 2.18–2.24 Å, 3 Sn at 2.54–2.71 Å, 7 Ni at 2.56–2.92 Å
Ni ×2; neighbours 1 P at 2.21 Å, 3 Ni at 2.54–2.59 Å, 5 Sn at 2.58–2.67 Å
Ni ×2; neighbours 3 P at 2.20–2.38 Å, 6 Ni at 2.56–2.90 Å, 2 Sn at 2.75–2.77 Å
Ni ×2; neighbours 6 Sn at 2.54–2.62 Å, 2 Ni at 2.56 Å
Ni ×1; neighbours 2 Ni at 2.55 Å, 6 Sn at 2.57–2.59 Å
Sn ×2; neighbours 8 Ni at 2.55–2.77 Å, 4 Sn at 3.43–3.47 Å
Sn ×2; neighbours 7 Ni at 2.54–2.95 Å, 5 Sn at 3.18–3.47 Å
Sn ×2; neighbours 6 Ni at 2.56–2.64 Å, 4 Sn at 3.22–3.45 Å
Sn ×2; neighbours 8 Ni at 2.54–2.77 Å, 2 Sn at 3.45 Å
Sn ×2; neighbours 6 Ni at 2.56–2.65 Å, 4 Sn at 3.22–3.46 Å
Sn ×2; neighbours 6 Ni at 2.59–2.65 Å, 5 Sn at 3.22–3.39 Å
Sn ×2; neighbours 7 Ni at 2.51–2.96 Å, 3 Sn at 3.17–3.32 Å
Sn ×2; neighbours 6 Ni at 2.59–2.64 Å, 5 Sn at 3.22–3.39 Å
Sn ×2; neighbours 6 Ni at 2.57–2.67 Å, 5 Sn at 3.17–3.40 Å
Sn ×2; neighbours 7 Ni at 2.54–2.95 Å, 5 Sn at 3.15–3.46 Å
Sn ×2; neighbours 7 Ni at 2.57–2.75 Å, 2 Sn at 3.20–3.32 Å
Sn ×2; neighbours 7 Ni at 2.53–2.95 Å, 5 Sn at 3.20–3.45 Å
Sn ×2; neighbours 7 Ni at 2.59–2.77 Å, 4 Sn at 3.29–3.45 Å
Sn ×2; neighbours 7 Ni at 2.57–2.75 Å, 3 Sn at 3.18–3.44 Å
Sn ×2; neighbours 7 Ni at 2.58–2.75 Å, 3 Sn at 3.18–3.43 Å
Sn ×2; neighbours 6 Ni at 2.58–2.63 Å, 5 Sn at 3.26–3.40 Å
P ×2; neighbours 6 Ni at 2.20–2.22 Å
P ×2; neighbours 7 Ni at 2.20–2.37 Å
P ×2; neighbours 6 Ni at 2.18–2.22 Å
P ×2; neighbours 7 Ni at 2.20–2.38 Å
P ×2; neighbours 7 Ni at 2.20–2.37 Å
P ×2; neighbours 7 Ni at 2.20–2.37 Å
Volume 356.9 Å³ per formula unit, formation energy -9.76 eV per formula unit